# Crystal structures (calculated, ±5 kJ/mol per atom)

BaMgEuFe2O5
Space group I4mm (No. 107), 20 atoms in the conventional cell
Cell: a = 3.939 Å, c = 18.063 Å
Ba ×2 at 0.5000 0.5000 0.4534; neighbours 8 O at 2.83–2.85 Å
Eu ×2 at 0.5000 0.5000 0.2557; neighbours 8 O at 2.50–2.79 Å
Mg ×2 at 0.0000 0.0000 0.1517; neighbours 4 O at 1.97 Å
Fe ×2 at 0.5000 0.5000 0.0903; neighbours 5 O at 1.87–2.21 Å
Fe ×2 at 0.0000 0.0000 0.3453; neighbours 5 O at 1.97–2.55 Å
O ×4 at 0.0000 0.5000 0.3413; neighbours 2 Fe at 1.97 Å, 2 Eu at 2.50 Å, 2 Ba at 2.83 Å
O ×4 at 0.5000 0.0000 0.1461; neighbours 2 Mg at 1.97 Å, 2 Fe at 2.21 Å, 2 Eu at 2.79 Å
O ×2 at 0.0000 0.0000 0.4866; neighbours 2 Fe at 1.87–2.55 Å, 4 Ba at 2.85 Å
Volume 140.2 Å³ per formula unit, formation energy -2197 kJ/mol

MoWTeSeS2
Space group P3m1 (No. 156), 12 atoms in the conventional cell
Cell: a = 3.261 Å, c = 35.580 Å
Te ×1 at 0.3333 0.6667 0.4158; neighbours 3 Mo at 2.68 Å, 6 Te at 3.26 Å
Te ×1 at 0.3333 0.6667 0.5228; neighbours 3 Mo at 2.68 Å, 6 Te at 3.26 Å
Mo ×1 at 0.0000 0.0000 0.4694; neighbours 6 Te at 2.68 Å, 6 Mo at 3.26 Å
Mo ×1 at 0.3333 0.6667 0.2767; neighbours 6 Se at 2.52 Å
W ×1 at 0.0000 0.0000 0.1002; neighbours 6 S at 2.43 Å
W ×1 at 0.3333 0.6667 0.6566; neighbours 6 S at 2.43 Å
Se ×1 at 0.0000 0.0000 0.3237; neighbours 3 Mo at 2.52 Å
Se ×1 at 0.0000 0.0000 0.2298; neighbours 3 Mo at 2.52 Å
S ×1 at 0.0000 0.0000 0.6997; neighbours 3 W at 2.43 Å
S ×1 at 0.3333 0.6667 0.0571; neighbours 3 W at 2.43 Å
S ×1 at 0.3333 0.6667 0.1433; neighbours 3 W at 2.43 Å
S ×1 at 0.0000 0.0000 0.6135; neighbours 3 W at 2.43 Å
Volume 163.8 Å³ per formula unit, formation energy -376 kJ/mol

Li7NbN4
Space group Pa-3 (No. 205), 96 atoms in the conventional cell
Cell: a = 9.752 Å
Li ×8 at 0.6314 0.8686 0.1314; neighbours 4 N at 2.13–2.16 Å
Li ×24 at 0.1206 0.3998 0.1318; neighbours 4 N at 2.08–2.22 Å
Li ×24 at 0.1397 0.6165 0.3691; neighbours 4 N at 2.09–2.24 Å
Nb ×8 at 0.8726 0.6274 0.3726; neighbours 4 N at 1.94–1.96 Å
N ×8 at 0.7576 0.7424 0.2576; neighbours 1 Nb at 1.94 Å, 7 Li at 2.09–2.22 Å
N ×24 at 0.2554 0.5136 0.0100; neighbours 1 Nb at 1.96 Å, 7 Li at 2.08–2.24 Å
Volume 115.9 Å³ per formula unit, formation energy -956 kJ/mol
Same arrangement of atoms: Li7OsN4, Li7MoN4, Li7VN4, Li7IrN4

SmSe2
Space group P4/nmm (No. 129), 6 atoms in the conventional cell, origin choice 2
Cell: a = 4.072 Å, c = 8.353 Å
Sm ×2 at 0.2500 0.2500 0.7236; neighbours 9 Se at 2.98–3.08 Å
Se ×2 at 0.2500 0.7500 0.0000; neighbours 4 Se at 2.88 Å, 4 Sm at 3.08 Å
Se ×2 at 0.2500 0.2500 0.3669; neighbours 5 Sm at 2.98 Å
Volume 69.2 Å³ per formula unit, formation energy -535 kJ/mol
Same arrangement of atoms: TmSe2, HoSe2, LuSe2, ErSe2

Ca3As2
Space group Cm (No. 8), 10 atoms in the conventional cell
Cell: a = 14.529 Å, b = 5.553 Å, c = 4.651 Å, β = 90.28 °
Ca ×2 at 0.4184 0.5000 0.0001; neighbours 4 As at 2.86–2.97 Å, 4 Ca at 3.73 Å
Ca ×2 at 0.7246 0.5000 0.4974; neighbours 3 As at 2.78–2.92 Å, 1 Ca at 3.71 Å
Ca ×2 at 0.4798 0.0000 0.5015; neighbours 4 As at 2.88–3.03 Å, 5 Ca at 3.71–3.73 Å
As ×2 at 0.3459 0.0000 0.9992; neighbours 6 Ca at 2.92–3.03 Å
As ×2 at 0.5330 0.5000 0.5018; neighbours 5 Ca at 2.78–2.88 Å
Volume 187.6 Å³ per formula unit, formation energy -519 kJ/mol

Li2CrP4O12
Space group P2_1/c (No. 14), 76 atoms in the conventional cell
Cell: a = 7.148 Å, b = 10.525 Å, c = 12.587 Å, β = 95.92 °
Li ×4 at 0.4027 0.8316 0.1661; neighbours 4 O at 1.95–2.08 Å
Li ×4 at 0.3788 0.0469 0.3413; neighbours 4 O at 1.86–2.11 Å
Cr ×4 at 0.9894 0.7599 0.6765; neighbours 5 O at 2.01–2.29 Å
P ×4 at 0.1104 0.2729 0.0796; neighbours 4 O at 1.48–1.62 Å
P ×4 at 0.3474 0.5912 0.3216; neighbours 4 O at 1.48–1.60 Å
P ×4 at 0.5074 0.2946 0.0354; neighbours 4 O at 1.47–1.62 Å
P ×4 at 0.9462 0.9753 0.8378; neighbours 4 O at 1.49–1.59 Å
O ×4 at 0.3300 0.2917 0.1041; neighbours 2 P at 1.58–1.61 Å
O ×4 at 0.4007 0.6573 0.4347; neighbours 2 P at 1.59–1.62 Å
O ×4 at 0.4955 0.4998 0.2978; neighbours 1 P at 1.48 Å, 2 Li at 1.95–2.11 Å
O ×4 at 0.3719 0.8988 0.4214; neighbours 1 P at 1.47 Å, 1 Li at 1.86 Å
O ×4 at 0.5539 0.7863 0.5813; neighbours 1 P at 1.49 Å, 2 Li at 2.02–2.04 Å
O ×4 at 0.7086 0.3115 0.7608; neighbours 1 P at 1.48 Å, 1 Li at 1.97 Å, 1 Cr at 2.29 Å
O ×4 at 0.8318 0.4898 0.6516; neighbours 2 P at 1.59–1.60 Å
O ×4 at 0.9733 0.6846 0.8237; neighbours 1 P at 1.48 Å, 1 Cr at 2.03 Å
O ×4 at 0.0395 0.3246 0.9742; neighbours 1 P at 1.48 Å, 1 Cr at 2.01 Å
O ×4 at 0.8712 0.1017 0.8651; neighbours 1 P at 1.49 Å, 1 Cr at 2.04 Å, 1 Li at 2.08 Å
O ×4 at 0.9062 0.8801 0.9295; neighbours 2 P at 1.58–1.62 Å
O ×4 at 0.8751 0.9197 0.7318; neighbours 1 P at 1.50 Å, 1 Li at 1.98 Å, 1 Cr at 2.02 Å
Volume 235.5 Å³ per formula unit, formation energy -4513 kJ/mol

Mg6YGa
Space group Amm2 (No. 38), 16 atoms in the conventional cell
Cell: a = 5.025 Å, b = 6.129 Å, c = 11.833 Å
Y ×2 at 0.5000 0.0000 0.1814; neighbours 2 Ga at 3.08 Å, 10 Mg at 3.15–3.37 Å
Mg ×4 at 0.5000 0.2531 0.4273; neighbours 8 Mg at 3.03–3.24 Å, 1 Ga at 3.14 Å, 2 Y at 3.30–3.37 Å
Mg ×4 at 0.0000 0.7510 0.0763; neighbours 8 Mg at 3.05–3.50 Å, 2 Ga at 3.10 Å, 2 Y at 3.19 Å
Mg ×2 at 0.0000 0.0000 0.3422; neighbours 10 Mg at 3.09–3.50 Å, 2 Y at 3.15 Å
Mg ×2 at 0.0000 0.5000 0.3115; neighbours 10 Mg at 3.09–3.48 Å, 2 Ga at 3.10 Å
Ga ×2 at 0.5000 0.5000 0.1576; neighbours 2 Y at 3.08 Å, 8 Mg at 3.10–3.14 Å
Volume 182.2 Å³ per formula unit, formation energy -62 kJ/mol

HoNi2P2
Space group I4/mmm (No. 139), 10 atoms in the conventional cell
Cell: a = 3.849 Å, c = 9.284 Å
Ho ×2 at 0.5000 0.5000 0.5000; neighbours 10 P at 2.95–3.51 Å, 8 Ni at 3.02 Å, 4 Ho at 3.85 Å
Ni ×4 at 0.5000 0.0000 0.2500; neighbours 4 P at 2.26 Å, 4 Ni at 2.72 Å, 4 Ho at 3.02 Å
P ×4 at 0.5000 0.5000 0.1221; neighbours 4 Ni at 2.26 Å, 1 P at 2.27 Å, 5 Ho at 2.95–3.51 Å
Volume 68.8 Å³ per formula unit, formation energy -524 kJ/mol
Same arrangement of atoms: HoRu2P2, PrRu2Ge2, SmRu2Si2, TbCo2Si2